## Na3LiMg4Si12O30 polymorphs (computed, ±7 meV/atom)

A) Ccc2, 629.9 Å³ per formula unit, relative energy 417 meV/atom
   Na: 6 O at 2.30–3.01 Å
   Li: 4 O at 1.93–1.97 Å
   Mg: 4 to 5 O at 1.91–2.11 Å
   Si: 2 to 4 O at 1.56–1.65 Å, 0 to 2 Si at 2.37–2.39 Å
   O: 0 to 2 Si at 1.56–1.65 Å, 0 to 1 Na at 2.30–3.01 Å, 0 to 1 O at 1.32 Å, 0 to 2 Mg at 1.91–2.11 Å, 0 to 1 Li at 1.93–1.97 Å

B) Cc, 630.1 Å³ per formula unit, relative energy 0 meV/atom
   Na: 6 O at 2.46–2.81 Å
   Li: 4 O at 1.95–1.99 Å
   Mg: 4 to 6 O at 1.94–2.16 Å
   Si: 4 O at 1.56–1.64 Å
   O: 1 to 2 Si at 1.56–1.64 Å, 0 to 1 Na at 2.46–2.81 Å, 0 to 1 Li at 1.95–1.99 Å, 0 to 2 Mg at 1.94–2.16 Å

---

## Na3LuCl6 polymorphs (±1.5 kcal/mol)

a) P2_1/c, 240.2 Å³ per formula unit, energy above the lowest 0.0 kcal/mol
   Na: 6 Cl at 2.69–2.83 Å
   Na: 7 Cl at 2.79–3.41 Å
   Lu: 6 Cl at 2.56–2.59 Å
   Cl: 1 Lu at 2.58 Å, 3 Na at 2.74–3.05 Å
   Cl: 1 Lu at 2.59 Å, 3 Na at 2.80–2.83 Å
   Cl: 1 Lu at 2.56 Å, 4 Na at 2.69–3.41 Å

b) Fm-3m, 277.8 Å³ per formula unit, energy above the lowest 34.2 kcal/mol
   Na: 6 Cl at 2.63 Å
   Lu: 6 Cl at 2.55 Å
   Cl: 1 Lu at 2.55 Å, 1 Na at 2.63 Å

---

## Na3Mg polymorphs (±0.6 kcal/mol)

A) P6_3/mmc, 129.4 Å³ per formula unit, energy above the lowest 0.0 kcal/mol; a = 7.153 Å, c = 5.839 Å
   Na (0.342, 0.171, 0.750): 8 Na at 3.49–3.67 Å, 4 Mg at 3.55–3.58 Å
   Mg (0.333, 0.667, 0.750): 12 Na at 3.55–3.58 Å

B) I4/mmm, 128.7 Å³ per formula unit, energy above the lowest 0.0 kcal/mol; a = 5.090 Å, c = 9.940 Å
   Na (0.500, 0.500, 0.000): 8 Na at 3.56 Å, 4 Mg at 3.60 Å
   Na (0.500, 0.000, 0.750): 4 Mg at 3.56 Å, 8 Na at 3.56–3.60 Å
   Mg (0.500, 0.500, 0.500): 12 Na at 3.56–3.60 Å

C) Pm-3m, 129.4 Å³ per formula unit, energy above the lowest 0.3 kcal/mol; a = 5.058 Å
   Na (0.500, 0.500, 0.000): 8 Na at 3.58 Å, 4 Mg at 3.58 Å
   Mg (0.000, 0.000, 0.000): 12 Na at 3.58 Å

---

## Na3Mg4CrSi8O22F2 polymorphs (±6 kcal/mol)

a) P1, 439.8 Å³ per formula unit, relative energy 346.6 kcal/mol
   Na: 5 to 6 O at 2.13–2.99 Å, 0 to 1 F at 2.75 Å
   Mg: 5 to 6 O at 1.88–2.59 Å, 0 to 1 F at 2.13–2.24 Å
   Cr: 6 O at 1.90–2.31 Å
   Si: 2 to 5 O at 1.58–1.93 Å, 0 to 1 F at 1.72–1.75 Å
   O: 0 to 2 Si at 1.58–1.93 Å, 0 to 2 Na at 2.13–2.99 Å, 0 to 3 Mg at 1.88–2.59 Å, 0 to 1 Cr at 1.90–2.31 Å, 0 to 1 O at 1.48 Å
   F: 1 Si at 1.72–1.75 Å, 0 to 1 Na at 2.75 Å, 0 to 2 Mg at 2.13–2.24 Å
b) C2/c, 438.7 Å³ per formula unit, relative energy 0.0 kcal/mol
   Na: 6 to 8 O at 2.32–2.93 Å
   Mg: 0 to 2 F at 2.01–2.05 Å, 4 to 6 O at 1.97–2.19 Å
   Cr: 6 O at 1.92–2.08 Å
   Si: 4 O at 1.57–1.67 Å
   O: 1 to 2 Si at 1.57–1.67 Å, 0 to 2 Na at 2.32–2.93 Å, 0 to 1 Cr at 1.92–2.08 Å, 0 to 3 Mg at 1.97–2.19 Å
   F: 3 Mg at 2.01–2.05 Å

---

## Na3Mg4ScSi8O22F2 polymorphs (±7 meV/atom)

a) C2/c, 449.6 Å³ per formula unit, relative energy 0 meV/atom
   Na: 6 to 7 O at 2.32–2.97 Å
   Mg: 0 to 2 F at 2.00–2.05 Å, 4 to 6 O at 1.98–2.21 Å
   Sc: 6 O at 1.99–2.23 Å
   Si: 4 O at 1.57–1.66 Å
   O: 1 to 2 Si at 1.57–1.66 Å, 0 to 2 Na at 2.32–2.97 Å, 0 to 3 Mg at 1.98–2.21 Å, 0 to 1 Sc at 1.99–2.23 Å
   F: 3 Mg at 2.00–2.05 Å
b) P1, 449.6 Å³ per formula unit, relative energy 1 meV/atom
   Na: 7 to 8 O at 2.33–3.04 Å
   Mg: 0 to 2 F at 2.00–2.08 Å, 4 to 6 O at 1.98–2.24 Å
   Sc: 6 O at 1.99–2.22 Å
   Si: 4 O at 1.57–1.67 Å
   O: 1 to 2 Si at 1.57–1.67 Å, 0 to 2 Na at 2.33–3.04 Å, 0 to 1 Sc at 1.99–2.22 Å, 0 to 3 Mg at 1.98–2.24 Å
   F: 3 Mg at 2.00–2.08 Å

---

## Na3MgBiO4 polymorphs (±1.4 kcal/mol)

a) Cm, 131.2 Å³ per formula unit, energy above the lowest 0.0 kcal/mol
   Na: 4 to 6 O at 2.19–2.61 Å
   Mg: 4 O at 1.95–2.03 Å
   Bi: 3 O at 2.11–2.14 Å
   O: 0 to 2 Mg at 1.95–2.03 Å, 0 to 1 Bi at 2.11–2.14 Å, 3 to 5 Na at 2.19–2.61 Å

b) P1, 133.6 Å³ per formula unit, energy above the lowest 4.5 kcal/mol
   Na: 3 to 5 O at 2.25–2.99 Å
   Mg: 4 O at 1.96–2.05 Å
   Bi: 4 O at 2.07–2.90 Å
   O: 0 to 2 Mg at 1.96–2.05 Å, 0 to 2 Bi at 2.07–2.90 Å, 3 to 4 Na at 2.25–2.99 Å

c) P1, 125.6 Å³ per formula unit, energy above the lowest 2.0 kcal/mol
   Na: 4 to 5 O at 2.28–2.72 Å
   Mg: 4 O at 1.99–2.03 Å
   Bi: 4 O at 2.08–2.90 Å
   O: 0 to 2 Bi at 2.08–2.90 Å, 2 to 5 Na at 2.28–2.72 Å, 0 to 2 Mg at 1.99–2.03 Å